## Median bond lengths in relaxed crystals (calculated)

- Sc–I: neighbours 6, average length, median 2.85 Å, average length, middle 80% 2.85–2.91 Å, crystals 31, example Sc12I25

---

## Reactions of solids, 0 K

ScI3 + 3 RbI → Rb3ScI6   5 ± 1.7 kcal/mol
BN + EuN → EuBN2   0 ± 3 kcal/mol
Nb2O5 + 4 MgO → Mg4Nb2O9   −20 ± 6 kcal/mol
3 KCl + 2 MnCl2 → K3Mn2Cl7   −4 ± 2 kcal/mol

---

2 ScI3 + Lu2S3 = Sc2S3 + 2 LuI3   -13 ± 7 kcal/mol
3 ZnTe + 2 LuBr3 = 3 ZnBr2 + Lu2Te3   40 ± 10 kcal/mol
3 SrS + 2 GaI3 = 3 SrI2 + Ga2S3   -56 ± 7 kcal/mol
6 BeCl2 + Zr3N4 = 2 Be3N2 + 3 ZrCl4   -6 ± 20 kcal/mol
2 CsF + BaI2 = 2 CsI + BaF2   -45 ± 1.2 kcal/mol
Sr3N2 + 3 CdBr2 = 3 SrBr2 + Cd3N2   -167 ± 11 kcal/mol
3 ZnBr2 + Lu2Se3 = 3 ZnSe + 2 LuBr3   -21 ± 10 kcal/mol
2 GaBr3 + La2O3 = Ga2O3 + 2 LaBr3   -79 ± 5 kcal/mol